# Crystal structure (calculated, ±0.03 eV/atom)

KIBr2O
Space group P1 (No. 1), 20 atoms in the conventional cell
Cell: a = 4.431 Å, b = 11.465 Å, c = 11.639 Å, α = 89.93 °, β = 83.41 °, γ = 90.00 °
K ×1 at 0.5306 0.8103 0.7377
K ×1 at 0.3119 0.1897 0.1837
K ×1 at 0.4685 0.3088 0.7619
K ×1 at 0.6884 0.6888 0.3167
I ×1 at 0.0454 0.5153 0.5744
I ×1 at 0.9541 0.0150 0.9259
I ×1 at 0.5519 0.5107 0.0539
I ×1 at 0.4485 0.0109 0.4459
Br ×1 at 0.0456 0.5933 0.7904
Br ×1 at 0.1454 0.4659 0.3449
Br ×1 at 0.9537 0.0923 0.7094
Br ×1 at 0.8560 0.9661 0.1555
Br ×1 at 0.2851 0.7081 0.0960
Br ×1 at 0.8655 0.2919 0.9964
Br ×1 at 0.7157 0.2084 0.4042
Br ×1 at 0.1349 0.7922 0.5030
O ×1 at 0.9675 0.8676 0.8761
O ×1 at 0.3480 0.0481 0.9314
O ×1 at 0.0311 0.3680 0.6248
O ×1 at 0.6519 0.5484 0.5680
Volume 146.8 Å³ per formula unit, formation energy -0.852 eV/atom